# Lowest-energy products of mixtures of solids, 0 K (calculated)

TcCl4 + 2 Be ⟶ Tc + 2 BeCl2   -613 ± 13 kJ/mol
FeS + Al2S3: no products of lower energy found
SiS2 + 4 CdS ⟶ Cd4SiS6   -23 ± 20 kJ/mol
Gd2S3 + PdS: no products of lower energy found
Sc2O3 + Sn: no products of lower energy found
MgTe + Cr: no products of lower energy found
CsBr + Tm: no products of lower energy found
LiI + ZrI4: no products of lower energy found
3 NiO + 2 Er ⟶ 3 Ni + Er2O3   -1187 ± 15 kJ/mol
Bi2Se3 + 2 Tm ⟶ 2 Bi + Tm2Se3   -882 ± 30 kJ/mol


LaBr3 + Ta: no products of lower energy found
Li2Se + Np2Se5: no products of lower energy found
YF3 + LiF = LiYF4   -1 ± 1 kcal/mol
ZnS + MgS: no products of lower energy found
28 TaI5 + 35 Ti = 13 Ta + 5 Ta3I7 + 35 TiI3   -1697 ± 18 kcal/mol
PmI3 + Pt: no products of lower energy found
MoS2 + PbS: no products of lower energy found
3 PtO2 + 4 Rh = 3 Pt + 2 Rh2O3   -79 ± 6 kcal/mol